# Crystal structures of MgMnNbO4 (computed, machine-learned potential, ±5 kJ/mol)

1) Imm2, 81.1 Å³ per formula unit, relative energy 95.7 kJ/mol
   Mg: 5 O at 2.03–2.18 Å
   Mn: 6 O at 2.10–2.22 Å
   Nb: 6 O at 1.90–2.16 Å
   O: 2 Nb at 2.09 Å, 2 Mg at 2.18 Å, 1 Mn at 2.22 Å
   O: 1 Nb at 1.90 Å, 2 Mn at 2.14 Å
   O: 1 Mn at 2.10 Å, 2 Mg at 2.14 Å, 2 Nb at 2.16 Å
   O: 1 Nb at 2.01 Å, 1 Mg at 2.03 Å, 2 Mn at 2.16 Å

2) Imm2, 79.7 Å³ per formula unit, relative energy 0.0 kJ/mol
   Mg: 6 O at 2.01–2.36 Å
   Mn: 5 O at 2.09–2.15 Å, 2 Nb at 2.85 Å
   Nb: 6 O at 1.97–2.17 Å, 2 Mn at 2.85 Å
   O: 1 Mg at 2.07 Å, 1 Mn at 2.09 Å, 2 Nb at 2.10 Å
   O: 2 Mg at 2.01 Å, 2 Mn at 2.10 Å, 1 Nb at 2.17 Å
   O: 2 Nb at 1.97 Å, 1 Mg at 2.36 Å
   O: 1 Nb at 2.06 Å, 2 Mg at 2.10 Å, 2 Mn at 2.15 Å

* * *

# Crystal structures of Mg6NbMn (±1.2 kcal/mol)

A) Amm2, 163.1 Å³ per formula unit, energy above the lowest 5.0 kcal/mol
   Mg: 8 Mg at 3.03–3.09 Å, 2 Mn at 3.06–3.19 Å, 2 Nb at 3.10–3.15 Å
   Mg: 8 Mg at 2.95–3.25 Å, 2 Nb at 3.03 Å, 2 Mn at 3.04 Å
   Mg: 2 Mn at 2.99 Å, 10 Mg at 3.01–3.25 Å
   Mg: 2 Nb at 2.97 Å, 10 Mg at 3.02–3.24 Å
   Mn: 10 Mg at 2.99–3.19 Å, 2 Nb at 3.03 Å
   Nb: 10 Mg at 2.97–3.15 Å, 2 Mn at 3.03 Å

B) Amm2, 161.9 Å³ per formula unit, energy above the lowest 0.0 kcal/mol
   Mg: 8 Mg at 2.90–3.16 Å, 2 Mn at 2.93–3.34 Å, 2 Nb at 3.06 Å
   Mg: 10 Mg at 2.99–3.14 Å, 2 Mn at 3.04 Å
   Mg: 8 Mg at 2.96–3.20 Å, 2 Nb at 3.00–3.27 Å, 2 Mn at 3.10 Å
   Mg: 10 Mg at 2.99–3.20 Å, 2 Nb at 3.04 Å
   Mn: 2 Nb at 2.81 Å, 10 Mg at 2.93–3.34 Å
   Nb: 2 Mn at 2.81 Å, 10 Mg at 3.00–3.27 Å